Crystal structure (calculated, machine-learned potential, ±0.03 eV per atom)

### Li9Co5Mn2O16
Space group C2/m (No. 12), 64 atoms in the conventional cell
Cell: a = 9.912 Å, b = 11.249 Å, c = 4.846 Å, β = 109.20 °
Li ×4 at 0.7500 0.7500 0.5000; neighbours 6 O at 1.98–2.10 Å
Li ×8 at 0.2579 0.6181 0.0058; neighbours 6 O at 2.00–2.16 Å
Li ×4 at 0.2400 0.0000 0.4886; neighbours 6 O at 1.95–2.15 Å
Li ×2 at 0.0000 0.0000 0.0000; neighbours 6 O at 2.02 Å
Mn ×4 at 0.0000 0.2464 0.0000; neighbours 6 O at 1.85–1.95 Å
Co ×4 at 0.0000 0.6245 0.5000; neighbours 6 O at 1.91–1.92 Å
Co ×4 at 0.0000 0.1234 0.5000; neighbours 6 O at 1.89–1.95 Å
Co ×2 at 0.0000 0.5000 0.0000; neighbours 6 O at 1.91 Å
O ×8 at 0.1091 0.3759 0.2392; neighbours 2 Co at 1.91 Å, 1 Mn at 1.95 Å, 3 Li at 2.10–2.15 Å
O ×8 at 0.1102 0.7487 0.7443; neighbours 1 Mn at 1.90 Å, 2 Co at 1.92–1.95 Å, 3 Li at 2.09–2.16 Å
O ×8 at 0.1148 0.1342 0.2473; neighbours 1 Mn at 1.85 Å, 1 Co at 1.93 Å, 4 Li at 1.98–2.06 Å
O ×4 at 0.1138 0.0000 0.7232; neighbours 2 Co at 1.89 Å, 4 Li at 1.95–2.02 Å
O ×4 at 0.1082 0.5000 0.7389; neighbours 3 Co at 1.91 Å, 3 Li at 2.09–2.14 Å
Volume 255.1 Å³ per formula unit, formation energy -61.23 eV per formula unit

* * *

Crystal structures

Li3CoMn2O6
Space group P-1 (No. 2), 12 atoms in the conventional cell
Cell: a = 2.937 Å, b = 4.988 Å, c = 7.468 Å, α = 77.23 °, β = 82.47 °, γ = 77.93 °
Li ×2 at 0.3699 0.4848 0.8310; neighbours 5 O at 2.01–2.09 Å
Li ×1 at 0.0000 0.5000 0.5000; neighbours 6 O at 2.05–2.19 Å
Mn ×2 at 0.6525 0.0056 0.6694; neighbours 6 O at 1.90–2.24 Å, 1 Mn at 2.81 Å
Co ×1 at 0.0000 0.0000 0.0000; neighbours 6 O at 1.92–1.96 Å
O ×2 at 0.6060 0.7918 0.9186; neighbours 1 Mn at 1.93 Å, 2 Co at 1.94–1.96 Å, 2 Li at 2.06 Å
O ×2 at 0.3462 0.7672 0.5776; neighbours 3 Mn at 1.91–2.24 Å, 3 Li at 2.05–2.19 Å
O ×2 at 0.0297 0.7625 0.2402; neighbours 2 Mn at 1.90–2.20 Å, 1 Co at 1.92 Å, 3 Li at 2.01–2.09 Å
Volume 103.9 Å³ per formula unit, formation energy -24.39 eV per formula unit

Li5Co2MnO8
Space group Cm (No. 8), 32 atoms in the conventional cell
Cell: a = 9.521 Å, b = 2.806 Å, c = 9.784 Å, β = 100.81 °
Li ×2 at 0.7424 0.5000 0.8619; neighbours 6 O at 1.97–2.22 Å
Li ×2 at 0.7592 0.0000 0.6326; neighbours 6 O at 2.01–2.18 Å
Li ×2 at 0.7536 0.5000 0.3760; neighbours 6 O at 1.97–2.11 Å
Li ×2 at 0.7471 0.0000 0.1278; neighbours 6 O at 1.99–2.10 Å
Li ×2 at 0.9963 0.5000 0.7483; neighbours 6 O at 1.99–2.07 Å
Mn ×2 at 0.9938 0.0000 0.9931; neighbours 6 O at 1.77–2.02 Å, 2 Mn at 2.81 Å
Co ×2 at 0.5056 0.5000 0.5051; neighbours 6 O at 1.77–1.96 Å
Co ×2 at 0.5010 0.0000 0.2518; neighbours 6 O at 1.89–1.92 Å
O ×2 at 0.8776 0.0000 0.8287; neighbours 1 Mn at 1.77 Å, 5 Li at 1.97–2.05 Å
O ×2 at 0.8922 0.5000 0.5522; neighbours 2 Co at 1.88 Å, 4 Li at 1.97–2.14 Å
O ×2 at 0.8932 0.0000 0.3150; neighbours 3 Co at 1.91–1.96 Å, 3 Li at 2.08 Å
O ×2 at 0.8885 0.5000 0.0677; neighbours 1 Co at 1.92 Å, 2 Mn at 1.94 Å, 3 Li at 2.10–2.22 Å
O ×2 at 0.6091 0.0000 0.9472; neighbours 2 Mn at 1.89 Å, 4 Li at 1.99–2.16 Å
O ×2 at 0.6203 0.5000 0.6697; neighbours 1 Co at 1.77 Å, 5 Li at 2.01–2.07 Å
O ×2 at 0.6104 0.0000 0.4344; neighbours 3 Co at 1.89–1.92 Å, 3 Li at 2.11–2.18 Å
O ×2 at 0.6097 0.5000 0.1885; neighbours 2 Co at 1.91 Å, 1 Mn at 2.02 Å, 3 Li at 2.07 Å
Volume 128.4 Å³ per formula unit, formation energy -30.12 eV per formula unit

Li3CoMnO5
Space group Cm (No. 8), 40 atoms in the conventional cell
Cell: a = 9.554 Å, b = 2.808 Å, c = 12.434 Å, β = 102.30 °
Li ×2 at 0.6984 0.0000 0.8895; neighbours 6 O at 2.00–2.16 Å
Li ×2 at 0.5992 0.5000 0.6900; neighbours 6 O at 1.92–2.22 Å
Li ×2 at 0.5065 0.0000 0.4992; neighbours 6 O at 2.00–2.18 Å
Li ×2 at 0.3978 0.5000 0.3212; neighbours 6 O at 1.91–2.43 Å
Li ×2 at 0.2977 0.0000 0.1030; neighbours 6 O at 1.98–2.15 Å
Li ×2 at 0.7034 0.5000 0.4081; neighbours 6 O at 1.94–2.13 Å
Mn ×2 at 0.4996 0.5000 0.9959; neighbours 6 O at 1.90–1.93 Å, 2 Mn at 2.81 Å
Mn ×2 at 0.5966 0.0000 0.2080; neighbours 6 O at 1.74–2.12 Å, 2 Mn at 2.81 Å
Co ×2 at 0.4000 0.0000 0.7976; neighbours 6 O at 1.87–1.97 Å
Co ×2 at 0.3038 0.5000 0.5971; neighbours 6 O at 1.82–1.99 Å
O ×2 at 0.8616 0.5000 0.9473; neighbours 2 Mn at 1.93 Å, 1 Co at 1.97 Å, 3 Li at 2.11–2.15 Å
O ×2 at 0.7686 0.0000 0.7493; neighbours 3 Co at 1.89–1.99 Å, 3 Li at 2.00–2.15 Å
O ×2 at 0.6705 0.5000 0.5570; neighbours 2 Co at 1.89 Å, 4 Li at 1.92–2.11 Å
O ×2 at 0.5445 0.0000 0.3339; neighbours 1 Mn at 1.74 Å, 5 Li at 1.97–2.16 Å
O ×2 at 0.4600 0.5000 0.1415; neighbours 3 Mn at 1.93–1.97 Å, 3 Li at 2.07–2.43 Å
O ×2 at 0.5375 0.5000 0.8521; neighbours 1 Mn at 1.90 Å, 2 Co at 1.94 Å, 3 Li at 2.06–2.22 Å
O ×2 at 0.4387 0.0000 0.6563; neighbours 3 Co at 1.87–1.94 Å, 3 Li at 2.06–2.18 Å
O ×2 at 0.3537 0.5000 0.4641; neighbours 1 Co at 1.82 Å, 5 Li at 1.91–2.02 Å
O ×2 at 0.2289 0.0000 0.2422; neighbours 2 Mn at 1.88 Å, 4 Li at 1.98–2.21 Å
O ×2 at 0.1354 0.5000 0.0467; neighbours 3 Mn at 1.92–2.12 Å, 3 Li at 2.10–2.16 Å
Volume 81.5 Å³ per formula unit, formation energy -19.38 eV per formula unit

Li3CoMn3O8
Space group Cc (No. 9), 60 atoms in the conventional cell
Cell: a = 10.015 Å, b = 5.873 Å, c = 9.768 Å, β = 106.85 °
Li ×4 at 0.0044 0.5237 0.0141; neighbours 6 O at 2.02–2.39 Å
Li ×4 at 0.9963 0.9692 0.4842; neighbours 6 O at 2.01–2.46 Å
Li ×4 at 0.9977 0.7500 0.7478; neighbours 6 O at 2.01–2.29 Å
Mn ×4 at 0.7465 0.9928 0.2505; neighbours 6 O at 1.87–1.93 Å, 1 Mn at 2.80 Å
Mn ×4 at 0.7521 0.2392 0.5014; neighbours 6 O at 1.91–2.16 Å, 1 Mn at 2.80 Å
Mn ×4 at 0.7525 0.5071 0.7505; neighbours 6 O at 1.89–2.19 Å
Co ×4 at 0.7499 0.2544 0.0005; neighbours 6 O at 1.90–1.92 Å
O ×4 at 0.1333 0.7279 0.6231; neighbours 3 Mn at 1.91–2.19 Å, 3 Li at 2.05–2.16 Å
O ×4 at 0.8657 0.7890 0.8753; neighbours 3 Mn at 1.91–2.17 Å, 3 Li at 2.01–2.26 Å
O ×4 at 0.6363 0.0351 0.8746; neighbours 2 Mn at 1.87–2.15 Å, 1 Co at 1.91 Å, 2 Li at 2.01–2.16 Å
O ×4 at 0.6497 0.4962 0.3899; neighbours 1 Co at 1.92 Å, 2 Mn at 1.93–1.97 Å, 2 Li at 2.01–2.29 Å
O ×4 at 0.6463 0.7573 0.6376; neighbours 1 Co at 1.92 Å, 2 Mn at 1.93–1.96 Å, 2 Li at 2.03–2.46 Å
O ×4 at 0.3529 0.7519 0.8628; neighbours 1 Co at 1.92 Å, 2 Mn at 1.93–1.95 Å, 2 Li at 2.04–2.39 Å
O ×4 at 0.8624 0.5232 0.6226; neighbours 2 Mn at 1.89–2.16 Å, 1 Co at 1.90 Å, 2 Li at 2.02 Å
O ×4 at 0.8534 0.0112 0.1154; neighbours 1 Co at 1.92 Å, 2 Mn at 1.93 Å, 2 Li at 2.16–2.18 Å
Volume 137.5 Å³ per formula unit, formation energy -29.86 eV per formula unit